# Crystal structures (computed, machine-learned potential, ±1.2 kcal/mol per atom)

TaF5
Space group I4 (No. 79), 12 atoms in the conventional cell
Cell: a = 6.289 Å, c = 4.103 Å
Ta ×2 at 0.5000 0.5000 0.4470; neighbours 6 F at 1.86–2.19 Å
F ×2 at 0.5000 0.5000 0.9818; neighbours 2 Ta at 1.91–2.19 Å
F ×8 at 0.4038 0.7756 0.5176; neighbours 1 Ta at 1.86 Å
Volume 81.2 Å³ per formula unit, formation energy −451 kcal/mol

CaLa2Fe3O9
Space group P2_1/c (No. 14), 60 atoms in the conventional cell
Cell: a = 5.448 Å, b = 16.446 Å, c = 9.443 Å, β = 125.25 °
Ca ×4 at 0.2541 0.3469 0.2510; neighbours 10 O at 2.37–3.13 Å
La ×4 at 0.2525 0.0070 0.2491; neighbours 12 O at 2.42–3.14 Å
La ×4 at 0.2620 0.6775 0.2500; neighbours 12 O at 2.42–3.21 Å
Fe ×4 at 0.9929 0.3322 0.4981; neighbours 6 O at 1.97–2.00 Å
Fe ×2 at 0.0000 0.0000 0.5000; neighbours 6 O at 1.87–1.94 Å
Fe ×4 at 0.4940 0.3304 0.0010; neighbours 6 O at 1.94–2.06 Å
Fe ×2 at 0.5000 0.0000 0.0000; neighbours 6 O at 1.94–2.02 Å
O ×4 at 0.2966 0.4296 0.0315; neighbours 2 Fe at 1.87–2.06 Å, 3 La at 2.46–3.18 Å, 1 Ca at 2.60 Å
O ×4 at 0.3127 0.0929 0.0342; neighbours 2 Fe at 1.96–2.00 Å, 3 La at 2.45–3.14 Å, 1 Ca at 2.69 Å
O ×4 at 0.3359 0.7625 0.0414; neighbours 2 Fe at 1.94–1.97 Å, 1 Ca at 2.39 Å, 2 La at 2.63–2.73 Å
O ×4 at 0.2448 0.2367 0.5411; neighbours 2 Fe at 1.95–1.97 Å, 1 Ca at 2.39 Å, 2 La at 2.64–2.71 Å
O ×4 at 0.2610 0.9105 0.5350; neighbours 2 Fe at 1.94–2.04 Å, 3 La at 2.49–3.11 Å, 1 Ca at 2.74 Å
O ×4 at 0.2499 0.5710 0.5304; neighbours 2 Fe at 1.94–1.99 Å, 3 La at 2.42–3.21 Å, 1 Ca at 2.64 Å
O ×4 at 0.1828 0.4978 0.2420; neighbours 2 Fe at 1.89–2.02 Å, 3 La at 2.43–3.03 Å, 1 Ca at 2.51 Å
O ×4 at 0.1801 0.1579 0.2520; neighbours 2 Fe at 1.96–2.00 Å, 3 La at 2.42–3.07 Å, 1 Ca at 3.13 Å
O ×4 at 0.1817 0.8313 0.2523; neighbours 2 Fe at 1.95–1.97 Å, 2 Ca at 2.37–3.10 Å, 2 La at 2.57–2.92 Å
Volume 172.7 Å³ per formula unit, formation energy −914 kcal/mol

LiCo2OF3
Space group Pnma (No. 62), 28 atoms in the conventional cell
Cell: a = 6.088 Å, b = 5.926 Å, c = 8.596 Å
Li ×4 at 0.4740 0.7500 0.6069; neighbours 1 O at 1.92 Å, 3 F at 1.97–2.01 Å
Co ×4 at 0.0000 0.5000 0.5000; neighbours 2 O at 1.95 Å, 4 F at 2.15–2.17 Å
Co ×4 at 0.7424 0.7500 0.2361; neighbours 1 O at 1.93 Å, 5 F at 2.05–2.10 Å
O ×4 at 0.2077 0.7500 0.4873; neighbours 1 Li at 1.92 Å, 3 Co at 1.93–1.95 Å
F ×4 at 0.7459 0.7500 0.4750; neighbours 1 Li at 2.01 Å, 3 Co at 2.05–2.15 Å
F ×8 at 0.4909 0.9907 0.2524; neighbours 1 Li at 1.97 Å, 3 Co at 2.08–2.17 Å
Volume 77.5 Å³ per formula unit, formation energy −348 kcal/mol

TiNi2Al
Space group P4/mmm (No. 123), 4 atoms in the conventional cell
Cell: a = 2.975 Å, c = 5.806 Å
Ti ×1 at 0.5000 0.5000 0.5000; neighbours 8 Ni at 2.55 Å, 2 Al at 2.90 Å, 4 Ti at 2.98 Å
Al ×1 at 0.5000 0.5000 0.0000; neighbours 8 Ni at 2.56 Å, 2 Ti at 2.90 Å, 4 Al at 2.98 Å
Ni ×2 at 0.0000 0.0000 0.2513; neighbours 4 Ti at 2.55 Å, 4 Al at 2.56 Å, 6 Ni at 2.89–2.98 Å
Volume 51.4 Å³ per formula unit, formation energy −47 kcal/mol
Same arrangement of atoms: Mg2PdAg, TiFe2Al, MnPd2Sn, HfPd2In

Fe2Si
Space group I4/mmm (No. 139), 6 atoms in the conventional cell
Cell: a = 2.956 Å, c = 7.756 Å
Fe ×4 at 0.0000 0.0000 0.3339; neighbours 5 Si at 2.46–2.59 Å, 9 Fe at 2.46–2.96 Å
Si ×2 at 0.0000 0.0000 0.0000; neighbours 10 Fe at 2.46–2.59 Å
Volume 33.9 Å³ per formula unit, formation energy −12 kcal/mol
Same arrangement of atoms: Zr2Sn

CsHC2O4
Space group P2_1/c (No. 14), 32 atoms in the conventional cell
Cell: a = 10.781 Å, b = 6.473 Å, c = 6.429 Å, β = 95.23 °
Cs ×4 at 0.8072 0.9911 0.0012; neighbours 12 O at 3.03–3.58 Å
H ×4 at 0.3124 0.4639 0.0460; neighbours 1 O at 1.00 Å
C ×4 at 0.0509 0.9452 0.4416; neighbours 2 O at 1.25–1.26 Å, 1 C at 1.56 Å
C ×4 at 0.4929 0.0781 0.5883; neighbours 2 O at 1.21–1.31 Å, 1 C at 1.54 Å
O ×4 at 0.1625 0.9960 0.4944; neighbours 1 C at 1.26 Å, 4 Cs at 3.22–3.28 Å
O ×4 at 0.9840 0.3156 0.1948; neighbours 1 C at 1.25 Å, 4 Cs at 3.03–3.33 Å
O ×4 at 0.3784 0.3833 0.1291; neighbours 1 H at 1.00 Å, 1 C at 1.31 Å, 2 Cs at 3.21–3.32 Å
O ×4 at 0.4175 0.6594 0.8193; neighbours 1 C at 1.21 Å, 2 Cs at 3.22–3.58 Å
Volume 111.7 Å³ per formula unit, formation energy −267 kcal/mol

Mn2Sb
Space group P6_3/mmc (No. 194), 6 atoms in the conventional cell
Cell: a = 4.618 Å, c = 5.601 Å
Mn ×2 at 0.0000 0.0000 0.5000; neighbours 8 Mn at 2.80–3.01 Å, 6 Sb at 3.01 Å
Mn ×2 at 0.6667 0.3333 0.2500; neighbours 5 Sb at 2.67–2.80 Å, 6 Mn at 3.01 Å
Sb ×2 at 0.6667 0.3333 0.7500; neighbours 11 Mn at 2.67–3.01 Å
Volume 51.7 Å³ per formula unit, formation energy −1 kcal/mol
Same arrangement of atoms: Mn2Sn, Ni2Ge, Sc2In, In2Sb

CoB4O7
Space group Cmcm (No. 63), 48 atoms in the conventional cell
Cell: a = 10.818 Å, b = 6.441 Å, c = 5.152 Å
Co ×4 at 0.0000 0.2411 0.7500; neighbours 5 O at 2.03–2.05 Å
B ×8 at 0.7965 0.5000 0.0000; neighbours 4 O at 1.44–1.54 Å
B ×8 at 0.8826 0.1913 0.2500; neighbours 4 O at 1.43–1.55 Å
O ×4 at 0.0000 0.9224 0.7500; neighbours 2 B at 1.47 Å, 1 Co at 2.05 Å
O ×8 at 0.7198 0.4764 0.7500; neighbours 3 B at 1.54 Å
O ×16 at 0.8715 0.3166 0.0218; neighbours 2 B at 1.43 Å, 1 Co at 2.03 Å
Volume 89.7 Å³ per formula unit, formation energy −689 kcal/mol